# Relaxed crystal structures (computed, machine-learned potential, ±1.2 kcal/mol per atom)

PrRh2
Space group Fd-3m (No. 227), 24 atoms in the conventional cell, origin choice 2
Cell: a = 7.558 Å
Pr ×8 at 0.8750 0.3750 0.8750
Rh ×16 at 0.5000 0.0000 0.5000
Volume 54.0 Å³ per formula unit, formation energy -47 kcal/mol
Same arrangement of atoms: Nb2Fe, CePt2, YbPt2, CaMg2

PrRh2Si2
Space group I4/mmm (No. 139), 10 atoms in the conventional cell
Cell: a = 4.072 Å, c = 10.091 Å
Pr ×2 at 0.0000 0.0000 0.0000
Si ×4 at 0.0000 0.0000 0.6254
Rh ×4 at 0.5000 0.0000 0.7500
Volume 83.6 Å³ per formula unit, formation energy -129 kcal/mol
Same arrangement of atoms: LaCo2Ge2, TmRh2Ge2, PrRu2P2, TbOs2Si2

---

# Relaxed crystal structures (±0.05 eV per atom)

### PrRhSi2
Space group Cmcm (No. 63), 16 atoms in the conventional cell
Cell: a = 4.244 Å, b = 16.742 Å, c = 4.130 Å
Pr ×4 at 0.0000 0.1056 0.7500
Si ×4 at 0.0000 0.4607 0.7500
Si ×4 at 0.5000 0.2510 0.7500
Rh ×4 at 0.0000 0.3204 0.7500
Volume 73.4 Å³ per formula unit, formation energy -3.86 eV per formula unit

### Pr3Rh4Sn13
Space group Pm-3n (No. 223), 40 atoms in the conventional cell
Cell: a = 9.642 Å
Pr ×6 at 0.5000 0.0000 0.2500
Sn ×24 at 0.8471 0.0000 0.3070
Sn ×2 at 0.5000 0.5000 0.5000
Rh ×8 at 0.2500 0.2500 0.7500
Volume 448.2 Å³ per formula unit, formation energy -13.67 eV per formula unit

### Pr5Rh4Sn10
Space group P4/mbm (No. 127), 38 atoms in the conventional cell
Cell: a = 13.950 Å, c = 4.582 Å
Pr ×2 at 0.5000 0.5000 0.0000
Pr ×4 at 0.6778 0.1778 0.5000
Pr ×4 at 0.8901 0.3901 0.5000
Sn ×4 at 0.5699 0.0699 0.0000
Sn ×8 at 0.6537 0.6991 0.0000
Sn ×8 at 0.6635 0.5019 0.5000
Rh ×8 at 0.7455 0.5286 0.0000
Volume 445.9 Å³ per formula unit, formation energy -16.61 eV per formula unit

### PrRh2Sn4
Space group Pnma (No. 62), 28 atoms in the conventional cell
Cell: a = 18.319 Å, b = 4.460 Å, c = 7.085 Å
Pr ×4 at 0.3583 0.2500 0.9982
Sn ×4 at 0.6822 0.2500 0.3019
Sn ×4 at 0.6943 0.2500 0.7220
Sn ×4 at 0.5321 0.2500 0.8653
Sn ×4 at 0.4320 0.2500 0.5192
Rh ×4 at 0.5348 0.2500 0.2518
Rh ×4 at 0.7869 0.2500 0.0165
Volume 144.7 Å³ per formula unit, formation energy -5.21 eV per formula unit

### PrRhZn
Space group Pnma (No. 62), 24 atoms in the conventional cell
Cell: a = 7.250 Å, b = 4.005 Å, c = 16.251 Å
Pr ×4 at 0.4531 0.7500 0.2166
Pr ×4 at 0.8316 0.7500 0.0598
Zn ×4 at 0.9985 0.2500 0.4393
Zn ×4 at 0.6250 0.2500 0.3494
Rh ×4 at 0.2430 0.2500 0.5651
Rh ×4 at 0.2479 0.2500 0.3141
Volume 59.0 Å³ per formula unit, formation energy -2.01 eV per formula unit

### Pr3Ru
Space group Pnma (No. 62), 16 atoms in the conventional cell
Cell: a = 7.276 Å, b = 9.681 Å, c = 6.420 Å
Pr ×8 at 0.1764 0.5657 0.3328
Pr ×4 at 0.0449 0.7500 0.8613
Ru ×4 at 0.3838 0.7500 0.0498
Volume 113.0 Å³ per formula unit, formation energy -0.79 eV per formula unit

### Pr7Ru3
Space group Pnma (No. 62), 40 atoms in the conventional cell
Cell: a = 7.268 Å, b = 23.021 Å, c = 6.516 Å
Pr ×8 at 0.8119 0.1749 0.8271
Pr ×8 at 0.8212 0.0228 0.8249
Pr ×4 at 0.6702 0.2500 0.3626
Pr ×8 at 0.9489 0.1140 0.3584
Ru ×4 at 0.5113 0.2500 0.9699
Ru ×8 at 0.6103 0.0964 0.5349
Volume 272.6 Å³ per formula unit, formation energy -2.29 eV per formula unit

### Pr5Ru2
Space group C2/c (No. 15), 28 atoms in the conventional cell
Cell: a = 16.371 Å, b = 6.498 Å, c = 7.276 Å, β = 96.04 °
Pr ×8 at 0.0930 0.8872 0.9126
Pr ×8 at 0.2160 0.4231 0.8135
Pr ×4 at 0.5000 0.9193 0.7500
Ru ×8 at 0.1110 0.7138 0.5779
Volume 192.4 Å³ per formula unit, formation energy -1.58 eV per formula unit